## Relaxed crystal structures (computed, from a machine-learned potential, ±3 kJ/mol per atom)

### AgHoSe2
Space group P2_12_12_1 (No. 19), 16 atoms in the conventional cell
Cell: a = 4.215 Å, b = 6.723 Å, c = 13.639 Å
Ho ×4 at 0.2245 0.7956 0.8711; neighbours 6 Se at 2.81–2.86 Å
Ag ×4 at 0.5004 0.2053 0.1249; neighbours 4 Se at 2.69 Å
Se ×4 at 0.7303 0.9890 0.9740; neighbours 2 Ag at 2.70 Å, 3 Ho at 2.83–2.86 Å
Se ×4 at 0.7245 0.5918 0.7735; neighbours 2 Ag at 2.69 Å, 3 Ho at 2.81–2.84 Å
Volume 96.6 Å³ per formula unit, formation energy -552 kJ/mol

---

### AgHoSe2
Space group I4_1md (No. 109), 16 atoms in the conventional cell
Cell: a = 5.609 Å, c = 12.192 Å
Ho ×4 at 0.5000 0.0000 0.7477; neighbours 6 Se at 2.81–2.86 Å
Ag ×4 at 0.0000 0.5000 0.7143; neighbours 5 Se at 2.81–2.88 Å
Se ×4 at 0.5000 0.0000 0.5165; neighbours 3 Ho at 2.81 Å, 2 Ag at 2.88 Å
Se ×4 at 0.5000 0.0000 0.9819; neighbours 3 Ho at 2.81–2.86 Å, 3 Ag at 2.81–2.83 Å
Volume 95.9 Å³ per formula unit, formation energy -542 kJ/mol

---

### AgHoSe2
Space group P4/mmm (No. 123), 4 atoms in the conventional cell
Cell: a = 4.069 Å, c = 5.580 Å
Ho ×1 at 0.5000 0.5000 0.5000; neighbours 6 Se at 2.79–2.88 Å
Ag ×1 at 0.0000 0.0000 0.0000; neighbours 6 Se at 2.79–2.88 Å
Se ×1 at 0.0000 0.0000 0.5000; neighbours 2 Ag at 2.79 Å, 4 Ho at 2.88 Å
Se ×1 at 0.5000 0.5000 0.0000; neighbours 2 Ho at 2.79 Å, 4 Ag at 2.88 Å
Volume 92.4 Å³ per formula unit, formation energy -510 kJ/mol